Isostructural LiT2Ir, T = Sm, Eu, Gd, Tb, Ho and Yb, Fm-3m (No. 225) (computed, ±5 kJ/mol per atom)

- LiSm2Ir: a 7.008 Å, volume per formula unit 86.0 Å³, shortest distance from T 3.03 Å, formation energy from the elements -169 kJ/mol
- LiEu2Ir: a 7.188 Å, volume per formula unit 92.8 Å³, shortest distance from T 3.11 Å, formation energy from the elements -42 kJ/mol
- LiGd2Ir: a 6.973 Å, volume per formula unit 84.8 Å³, shortest distance from T 3.02 Å, formation energy from the elements -176 kJ/mol
- LiTb2Ir: a 6.923 Å, volume per formula unit 83.0 Å³, shortest distance from T 3.00 Å, formation energy from the elements -189 kJ/mol
- LiHo2Ir: a 6.856 Å, volume per formula unit 80.6 Å³, shortest distance from T 2.97 Å, formation energy from the elements -215 kJ/mol
- LiYb2Ir: a 6.821 Å, volume per formula unit 79.3 Å³, shortest distance from T 2.95 Å, formation energy from the elements -116 kJ/mol